Crystal structures (calculated, from a machine-learned potential, ±0.7 kcal/mol per atom)

### VOF2
Space group P1 (No. 1), 24 atoms in the conventional cell
Cell: a = 5.097 Å, b = 5.110 Å, c = 13.124 Å, α = 90.36 °, β = 90.03 °, γ = 119.88 °
V ×1; neighbours 2 O at 1.63–2.15 Å, 4 F at 1.88–1.94 Å
V ×1; neighbours 4 F at 1.89–1.91 Å, 2 O at 1.99–2.01 Å
V ×1; neighbours 2 O at 1.62–1.97 Å, 4 F at 1.92–2.02 Å
V ×1; neighbours 2 O at 1.63–1.97 Å, 4 F at 1.92–2.00 Å
V ×1; neighbours 2 O at 1.62 Å, 4 F at 1.91–2.09 Å
V ×1; neighbours 2 O at 1.63–2.11 Å, 4 F at 1.87–1.97 Å
O ×1; neighbours 2 V at 1.63–1.97 Å
O ×1; neighbours 2 V at 1.62–2.01 Å
O ×1; neighbours 2 V at 1.64–2.11 Å
O ×1; neighbours 2 V at 1.63–1.97 Å
O ×1; neighbours 2 V at 1.62–2.15 Å
O ×1; neighbours 2 V at 1.63–1.99 Å
F ×1; neighbours 2 V at 1.92–2.02 Å
F ×1; neighbours 2 V at 1.88–2.06 Å
F ×1; neighbours 2 V at 1.90–1.95 Å
F ×1; neighbours 2 V at 1.92–2.00 Å
F ×1; neighbours 2 V at 1.91–1.93 Å
F ×1; neighbours 2 V at 1.91–1.95 Å
F ×1; neighbours 2 V at 1.87–2.09 Å
F ×1; neighbours 2 V at 1.92–1.95 Å
F ×1; neighbours 2 V at 1.89–1.97 Å
F ×1; neighbours 2 V at 1.91–1.94 Å
F ×1; neighbours 2 V at 1.91–1.95 Å
F ×1; neighbours 2 V at 1.93 Å
Volume 49.4 Å³ per formula unit, formation energy -262 kcal/mol

### V4O7F5
Space group P1 (No. 1), 16 atoms in the conventional cell
Cell: a = 5.143 Å, b = 5.258 Å, c = 8.946 Å, α = 105.99 °, β = 90.76 °, γ = 119.05 °
V ×1; neighbours 4 O at 1.63–2.20 Å, 2 F at 1.89–2.06 Å
V ×1; neighbours 4 O at 1.60–2.00 Å, 2 F at 1.94–2.06 Å
V ×1; neighbours 3 O at 1.62–2.20 Å, 3 F at 1.85–2.08 Å
V ×1; neighbours 3 O at 1.61–2.15 Å, 3 F at 1.88–2.13 Å
O ×1; neighbours 2 V at 1.67–1.93 Å
O ×1; neighbours 2 V at 1.61–2.20 Å
O ×1; neighbours 2 V at 1.65–1.95 Å
O ×1; neighbours 2 V at 1.64–2.00 Å
O ×1; neighbours 2 V at 1.60–2.20 Å
O ×1; neighbours 2 V at 1.62–2.15 Å
O ×1; neighbours 2 V at 1.63–1.99 Å
F ×1; neighbours 2 V at 1.93 Å
F ×1; neighbours 2 V at 1.88–2.06 Å
F ×1; neighbours 2 V at 1.89–2.06 Å
F ×1; neighbours 2 V at 1.85–2.13 Å
F ×1; neighbours 2 V at 1.88–2.08 Å
Volume 200.2 Å³ per formula unit, formation energy -948 kcal/mol

### V3O5F3
Space group Cc (No. 9), 44 atoms in the conventional cell
Cell: a = 8.871 Å, b = 11.195 Å, c = 4.878 Å, β = 90.66 °
V ×4; neighbours 4 O at 1.63–2.17 Å, 2 F at 1.89–1.90 Å
V ×4; neighbours 4 O at 1.72–2.01 Å, 2 F at 1.99–2.03 Å
V ×4; neighbours 4 O at 1.65–2.25 Å, 2 F at 1.93–2.01 Å
O ×4; neighbours 2 V at 1.65–2.01 Å
O ×4; neighbours 2 V at 1.63–1.98 Å
O ×4; neighbours 3 V at 1.72–2.17 Å
O ×4; neighbours 2 V at 1.69–1.90 Å
O ×4; neighbours 3 V at 1.85–2.25 Å
F ×4; neighbours 2 V at 1.90–1.99 Å
F ×4; neighbours 2 V at 1.89–2.03 Å
F ×4; neighbours 2 V at 1.93–2.01 Å
Volume 121.1 Å³ per formula unit, formation energy -652 kcal/mol

### V3O4F2
Space group Cmmm (No. 65), 36 atoms in the conventional cell
Cell: a = 6.432 Å, b = 19.397 Å, c = 2.989 Å
V ×4; neighbours 4 O at 1.95–1.98 Å, 2 F at 2.04 Å
V ×2; neighbours 2 O at 1.88 Å, 4 F at 1.96 Å
V ×4; neighbours 5 O at 1.81–1.95 Å, 1 F at 2.09 Å
V ×2; neighbours 2 F at 1.94 Å, 4 O at 1.97 Å
O ×4; neighbours 3 V at 1.88–1.95 Å
O ×8; neighbours 3 V at 1.95–1.98 Å
O ×4; neighbours 3 V at 1.81–1.97 Å
F ×4; neighbours 3 V at 1.94–1.96 Å
F ×4; neighbours 3 V at 2.04–2.09 Å
Volume 93.2 Å³ per formula unit, formation energy -555 kcal/mol

### VOF2
Space group P1 (No. 1), 16 atoms in the conventional cell
Cell: a = 5.083 Å, b = 5.104 Å, c = 9.204 Å, α = 74.42 °, β = 74.03 °, γ = 60.32 °
V ×1; neighbours 4 F at 1.89–1.91 Å, 2 O at 1.98–2.01 Å
V ×1; neighbours 2 O at 1.63–1.94 Å, 4 F at 1.94–1.98 Å
V ×1; neighbours 2 O at 1.63–1.65 Å, 4 F at 1.90–2.05 Å
V ×1; neighbours 2 O at 1.62–2.15 Å, 4 F at 1.89–1.96 Å
O ×1; neighbours 2 V at 1.63–1.98 Å
O ×1; neighbours 2 V at 1.63–2.15 Å
O ×1; neighbours 2 V at 1.62–2.01 Å
O ×1; neighbours 2 V at 1.65–1.94 Å
F ×1; neighbours 2 V at 1.90–1.95 Å
F ×1; neighbours 2 V at 1.90–1.96 Å
F ×1; neighbours 2 V at 1.90–1.94 Å
F ×1; neighbours 2 V at 1.89–2.05 Å
F ×1; neighbours 2 V at 1.95–2.05 Å
F ×1; neighbours 2 V at 1.91–1.95 Å
F ×1; neighbours 2 V at 1.89–1.98 Å
F ×1; neighbours 2 V at 1.92–1.93 Å
Volume 49.2 Å³ per formula unit, formation energy -261 kcal/mol

### V6O5F19
Space group P1 (No. 1), 30 atoms in the conventional cell
Cell: a = 5.081 Å, b = 5.497 Å, c = 13.928 Å, α = 80.85 °, β = 89.82 °, γ = 87.77 °
V ×1; neighbours 2 O at 1.57–2.46 Å, 4 F at 1.73–1.93 Å
V ×1; neighbours 2 O at 1.57–2.46 Å, 4 F at 1.73–1.93 Å
V ×1; neighbours 5 F at 1.72–1.97 Å, 1 O at 2.12 Å
V ×1; neighbours 2 O at 1.57–2.46 Å, 4 F at 1.73–1.94 Å
V ×1; neighbours 2 O at 1.57–2.46 Å, 4 F at 1.73–1.93 Å
V ×1; neighbours 1 O at 1.59 Å, 5 F at 1.73–2.17 Å
O ×1; neighbours 2 V at 1.57–2.46 Å
O ×1; neighbours 2 V at 1.59–2.12 Å
O ×1; neighbours 2 V at 1.57–2.46 Å
O ×1; neighbours 2 V at 1.57–2.46 Å
O ×1; neighbours 2 V at 1.57–2.46 Å
F ×1; neighbours 2 V at 1.93–1.97 Å
F ×1; neighbours 2 V at 1.92–1.93 Å
F ×1; neighbours 2 V at 1.80–2.17 Å
F ×1; neighbours 1 V at 1.73 Å
F ×1; neighbours 1 V at 1.73 Å
F ×1; neighbours 1 V at 1.72 Å
F ×1; neighbours 1 V at 1.74 Å
F ×1; neighbours 1 V at 1.72 Å
F ×1; neighbours 1 V at 1.73 Å
F ×1; neighbours 2 V at 1.92 Å
F ×1; neighbours 2 V at 1.95 Å
F ×1; neighbours 1 V at 1.74 Å
F ×1; neighbours 1 V at 1.74 Å
F ×1; neighbours 1 V at 1.73 Å
F ×1; neighbours 1 V at 1.73 Å
F ×1; neighbours 1 V at 1.74 Å
F ×1; neighbours 1 V at 1.73 Å
F ×1; neighbours 2 V at 1.93 Å
F ×1; neighbours 2 V at 1.92 Å
Volume 383.8 Å³ per formula unit, formation energy -1837 kcal/mol

### V2OF5
Space group P1 (No. 1), 8 atoms in the conventional cell
Cell: a = 5.049 Å, b = 5.104 Å, c = 5.280 Å, α = 90.38 °, β = 118.15 °, γ = 119.55 °
V ×1; neighbours 1 O at 1.62 Å, 5 F at 1.93–2.00 Å
V ×1; neighbours 5 F at 1.90–1.94 Å, 1 O at 2.00 Å
O ×1; neighbours 2 V at 1.62–2.00 Å
F ×1; neighbours 2 V at 1.94–2.00 Å
F ×1; neighbours 2 V at 1.91–1.95 Å
F ×1; neighbours 2 V at 1.90–1.95 Å
F ×1; neighbours 2 V at 1.92–1.93 Å
F ×1; neighbours 2 V at 1.92 Å
Volume 99.2 Å³ per formula unit, formation energy -556 kcal/mol

### V4O7F5
Space group P1 (No. 1), 16 atoms in the conventional cell
Cell: a = 5.050 Å, b = 5.212 Å, c = 8.799 Å, α = 74.28 °, β = 89.97 °, γ = 61.83 °
V ×1; neighbours 4 O at 1.62–2.24 Å, 2 F at 1.89–1.92 Å
V ×1; neighbours 4 O at 1.62–2.23 Å, 2 F at 1.95–2.10 Å
V ×1; neighbours 3 O at 1.61–2.00 Å, 3 F at 1.86–2.07 Å
V ×1; neighbours 3 O at 1.62–2.19 Å, 3 F at 1.89–1.96 Å
O ×1; neighbours 2 V at 1.65–1.95 Å
O ×1; neighbours 2 V at 1.64–2.09 Å
O ×1; neighbours 2 V at 1.62–2.19 Å
O ×1; neighbours 2 V at 1.67–1.92 Å
O ×1; neighbours 2 V at 1.62–2.00 Å
O ×1; neighbours 2 V at 1.61–2.23 Å
O ×1; neighbours 2 V at 1.62–2.24 Å
F ×1; neighbours 2 V at 1.86–2.10 Å
F ×1; neighbours 2 V at 1.89–1.96 Å
F ×1; neighbours 2 V at 1.92–1.95 Å
F ×1; neighbours 2 V at 1.90–2.07 Å
F ×1; neighbours 2 V at 1.89–2.05 Å
Volume 194.3 Å³ per formula unit, formation energy -949 kcal/mol